## Relaxed crystal structures (computed, from a machine-learned potential, ±0.7 kcal/mol per atom)

### NaCa2IO6
Space group P2_1/c (No. 14), 20 atoms in the conventional cell
Cell: a = 5.505 Å, b = 5.778 Å, c = 9.527 Å, β = 124.15 °
Na ×2 at 0.0000 0.0000 0.0000; neighbours 6 O at 2.27–2.35 Å
Ca ×4 at 0.7745 0.5594 0.7559; neighbours 8 O at 2.33–2.96 Å
I ×2 at 0.5000 0.0000 0.5000; neighbours 6 O at 1.87 Å
O ×4 at 0.7349 0.2663 0.5711; neighbours 1 I at 1.87 Å, 1 Na at 2.35 Å, 3 Ca at 2.36–2.96 Å
O ×4 at 0.6083 0.9450 0.7211; neighbours 1 I at 1.87 Å, 1 Na at 2.32 Å, 2 Ca at 2.33–2.36 Å
O ×4 at 0.8220 0.8252 0.5455; neighbours 1 I at 1.87 Å, 1 Na at 2.27 Å, 3 Ca at 2.37–2.70 Å
Volume 125.4 Å³ per formula unit, formation energy -474 kcal/mol

---

### CaI2O12
Space group Fdd2 (No. 43), 120 atoms in the conventional cell
Cell: a = 12.792 Å, b = 24.222 Å, c = 6.364 Å
Ca ×8 at 0.7500 0.7500 0.2982; neighbours 8 O at 2.28–2.79 Å
I ×16 at 0.9030 0.8785 0.0967; neighbours 5 O at 1.77–1.94 Å
O ×16 at 0.9781 0.9176 0.2781; neighbours 1 I at 1.77 Å, 1 Ca at 2.49 Å
O ×16 at 0.5240 0.8440 0.4677; neighbours 2 I at 1.94 Å
O ×16 at 0.8642 0.8089 0.1375; neighbours 1 I at 1.78 Å, 1 Ca at 2.28 Å
O ×16 at 0.5799 0.7519 0.7525; neighbours 1 O at 1.21 Å
O ×16 at 0.6337 0.8259 0.1314; neighbours 1 I at 1.78 Å, 1 Ca at 2.59 Å
O ×16 at 0.5877 0.7308 0.5817; neighbours 1 O at 1.21 Å, 1 Ca at 2.79 Å
Volume 246.5 Å³ per formula unit, formation energy -161 kcal/mol